## Ce3Ag4Sn4 polymorphs (computed, machine-learned potential, ±7 kJ/mol)

1) C2/m, 263.8 Å³ per formula unit, energy above the lowest 0.0 kJ/mol; a = 17.075 Å, b = 4.663 Å, c = 7.337 Å, β = 115.4 °
   Ce (0.130, 0.000, 0.632): 6 Ag at 3.29–3.41 Å, 8 Sn at 3.33–3.93 Å, 5 Ce at 4.02–4.66 Å
   Ce (0.500, 0.500, 0.000): 6 Sn at 3.24–3.33 Å, 8 Ag at 3.76–3.80 Å, 6 Ce at 4.17–4.66 Å
   Ag (0.332, 0.000, 0.024): 4 Sn at 2.74–2.87 Å, 3 Ag at 2.83–3.54 Å, 5 Ce at 3.29–3.76 Å
   Ag (0.171, 0.500, 0.365): 4 Sn at 2.75–2.86 Å, 3 Ag at 2.83–3.47 Å, 5 Ce at 3.30–3.80 Å
   Sn (0.284, 0.500, 0.787): 6 Ag at 2.81–2.87 Å, 5 Ce at 3.33–3.93 Å
   Sn (0.499, 0.000, 0.692): 2 Ag at 2.74 Å, 1 Sn at 2.84 Å, 6 Ce at 3.24–3.39 Å

2) Immm, 263.8 Å³ per formula unit, energy above the lowest 0.0 kJ/mol; a = 4.664 Å, b = 7.336 Å, c = 15.421 Å
   Ce (0.500, 0.000, 0.500): 6 Sn at 3.24–3.33 Å, 8 Ag at 3.78 Å, 6 Ce at 4.18–4.66 Å
   Ce (0.000, 0.000, 0.130): 6 Ag at 3.30–3.40 Å, 8 Sn at 3.33–3.90 Å, 5 Ce at 4.02–4.66 Å
   Ag (0.000, 0.193, 0.330): 4 Sn at 2.75–2.86 Å, 3 Ag at 2.83–3.51 Å, 5 Ce at 3.30–3.78 Å
   Sn (0.000, 0.500, 0.216): 6 Ag at 2.82–2.86 Å, 5 Ce at 3.33–3.90 Å
   Sn (0.000, 0.693, 0.500): 2 Ag at 2.75 Å, 1 Sn at 2.84 Å, 6 Ce at 3.24–3.39 Å

* * *

## Ce3Co8Si polymorphs (±8 kJ/mol)

a) P6_3/mmc, 174.0 Å³ per formula unit, energy above the lowest 0.0 kJ/mol
   Ce: 9 Co at 2.82–3.06 Å, 3 Si at 3.01 Å, 10 Ce at 3.21–5.05 Å
   Ce: 18 Co at 2.92–3.20 Å, 8 Ce at 3.21–5.05 Å
   Co: 6 Co at 2.44–2.54 Å, 1 Si at 2.45 Å, 5 Ce at 2.82–3.20 Å
   Co: 9 Co at 2.45–2.92 Å, 3 Ce at 2.92 Å
   Co: 9 Co at 2.44–2.92 Å, 3 Ce at 2.92 Å
   Si: 6 Co at 2.45 Å, 6 Ce at 3.01 Å
b) P6_3/mmc, 172.8 Å³ per formula unit, energy above the lowest 8.3 kJ/mol
   Ce: 12 Co at 2.90–3.04 Å, 10 Ce at 3.14–5.02 Å
   Ce: 15 Co at 2.90–3.15 Å, 3 Si at 2.90 Å, 8 Ce at 3.35–5.02 Å
   Co: 1 Si at 2.38 Å, 6 Co at 2.39–2.54 Å, 5 Ce at 2.90–3.15 Å
   Co: 6 Co at 2.39 Å, 3 Ce at 2.90 Å, 3 Si at 2.90 Å
   Co: 6 Co at 2.51 Å, 6 Ce at 2.96 Å
   Si: 9 Co at 2.38–2.90 Å, 3 Ce at 2.90 Å

* * *

## Ce3Ga polymorphs (±7 meV/atom)

a) Pm-3m, 106.3 Å³ per formula unit, relative energy 20 meV/atom; a = 4.738 Å
   Ce (0.500, 0.500, 0.000): 14 Ce at 3.35–4.74 Å, 4 Ga at 3.35 Å
   Ga (0.000, 0.000, 0.000): 12 Ce at 3.35 Å
b) P6_3/mmc, 105.5 Å³ per formula unit, relative energy 0 meV/atom; a = 6.826 Å, c = 5.229 Å
   Ce (0.180, 0.360, 0.250): 14 Ce at 3.14–4.99 Å, 4 Ga at 3.18–3.42 Å
   Ga (0.333, 0.667, 0.750): 12 Ce at 3.18–3.42 Å

* * *

## Ce3Hf polymorphs

A) Pm-3m, 112.0 Å³ per formula unit, energy above the lowest 14 meV/atom; a = 4.820 Å
   Ce (0.500, 0.000, 0.000): 14 Ce at 3.41–4.82 Å, 4 Hf at 3.41 Å
   Hf (0.500, 0.500, 0.500): 12 Ce at 3.41 Å

B) I4/mmm, 109.8 Å³ per formula unit, energy above the lowest 0 meV/atom; a = 4.757 Å, c = 9.705 Å
   Ce (0.000, 0.500, 0.250): 14 Ce at 3.36–4.85 Å, 4 Hf at 3.40 Å
   Ce (0.000, 0.000, 0.500): 4 Hf at 3.36 Å, 12 Ce at 3.40–4.76 Å
   Hf (0.000, 0.000, 0.000): 12 Ce at 3.36–3.40 Å